Crystal structures (computed, ±1.2 kcal/mol per atom)

### Mg3AlSi3O12
Space group P1 (No. 1), 38 atoms in the conventional cell
Cell: a = 5.334 Å, b = 5.386 Å, c = 18.441 Å, α = 93.53 °, β = 91.99 °, γ = 118.51 °
Mg ×1 at 0.9927 0.5257 0.5022; neighbours 5 O at 1.96–2.18 Å
Mg ×1 at 0.5255 0.9825 0.9976; neighbours 6 O at 2.06–2.29 Å
Mg ×1 at 0.6072 0.8417 0.5048; neighbours 6 O at 1.91–2.17 Å
Mg ×1 at 0.8115 0.6031 0.0048; neighbours 6 O at 1.93–2.35 Å
Mg ×1 at 0.3928 0.2541 0.4690; neighbours 6 O at 1.89–2.25 Å
Mg ×1 at 0.1972 0.3480 0.9990; neighbours 6 O at 1.94–2.16 Å
Al ×1 at 0.1098 0.6508 0.8426; neighbours 4 O at 1.70–1.80 Å
Al ×1 at 0.6487 0.1382 0.3494; neighbours 4 O at 1.72–1.83 Å
Si ×1 at 0.3427 0.8646 0.6535; neighbours 4 O at 1.61–1.64 Å
Si ×1 at 0.8763 0.3562 0.1497; neighbours 4 O at 1.63 Å
Si ×1 at 0.6763 0.5333 0.6490; neighbours 4 O at 1.63–1.65 Å
Si ×1 at 0.5411 0.6960 0.1497; neighbours 4 O at 1.63 Å
Si ×1 at 0.4669 0.2912 0.8520; neighbours 4 O at 1.59–1.66 Å
Si ×1 at 0.2925 0.4921 0.3489; neighbours 4 O at 1.59–1.69 Å
O ×1 at 0.5091 0.2086 0.6722; neighbours 2 Si at 1.63 Å
O ×1 at 0.2161 0.5258 0.1751; neighbours 2 Si at 1.63 Å
O ×1 at 0.7541 0.5139 0.8200; neighbours 1 Si at 1.59 Å, 1 Al at 1.70 Å
O ×1 at 0.5174 0.7851 0.3209; neighbours 1 Si at 1.59 Å, 1 Al at 1.72 Å
O ×1 at 0.0386 0.0810 0.5301; neighbours 1 O at 1.36 Å, 2 Mg at 2.05–2.08 Å
O ×1 at 0.1237 0.9806 0.0322; neighbours 3 Mg at 1.93–2.25 Å
O ×1 at 0.9238 0.9606 0.9634; neighbours 3 Mg at 1.94–2.29 Å
O ×1 at 0.0054 0.9121 0.4689; neighbours 1 O at 1.36 Å, 3 Mg at 2.01–2.18 Å
O ×1 at 0.3417 0.9747 0.8153; neighbours 1 Si at 1.60 Å, 1 Al at 1.71 Å
O ×1 at 0.9694 0.3731 0.3183; neighbours 1 Si at 1.59 Å, 1 Al at 1.72 Å
O ×1 at 0.0150 0.6939 0.6783; neighbours 2 Si at 1.64 Å
O ×1 at 0.7037 0.0354 0.1755; neighbours 2 Si at 1.63 Å
O ×1 at 0.1908 0.6362 0.9374; neighbours 1 Al at 1.80 Å, 3 Mg at 1.99–2.35 Å
O ×1 at 0.6941 0.1744 0.4488; neighbours 1 Al at 1.83 Å, 3 Mg at 1.89–1.99 Å
O ×1 at 0.3152 0.8118 0.5662; neighbours 1 Si at 1.61 Å, 2 Mg at 1.91–1.96 Å
O ×1 at 0.8496 0.3247 0.0605; neighbours 1 Si at 1.64 Å, 3 Mg at 1.95–2.16 Å
O ×1 at 0.2175 0.3882 0.8391; neighbours 1 Si at 1.66 Å, 1 Al at 1.76 Å
O ×1 at 0.3911 0.2505 0.3470; neighbours 1 Si at 1.62 Å, 1 Al at 1.75 Å, 1 Mg at 2.25 Å
O ×1 at 0.5280 0.7154 0.6817; neighbours 2 Si at 1.63 Å
O ×1 at 0.7226 0.5419 0.1759; neighbours 2 Si at 1.63 Å
O ×1 at 0.6635 0.5246 0.5591; neighbours 1 Si at 1.65 Å, 3 Mg at 2.07–2.17 Å
O ×1 at 0.5136 0.6677 0.0605; neighbours 1 Si at 1.64 Å, 3 Mg at 1.99–2.09 Å
O ×1 at 0.5146 0.2955 0.9405; neighbours 1 Si at 1.64 Å, 3 Mg at 1.94–2.16 Å
O ×1 at 0.3002 0.5469 0.4403; neighbours 1 Si at 1.69 Å, 3 Mg at 1.94–1.99 Å
Volume 231.7 Å³ per formula unit, formation energy −1226 kcal/mol

### Sr6Co4O13
Space group Cmmm (No. 65), 46 atoms in the conventional cell
Cell: a = 5.481 Å, b = 19.710 Å, c = 5.473 Å
Sr ×2 at 0.0000 0.5000 0.0000; neighbours 10 O at 2.62–2.74 Å
Sr ×2 at 0.5000 0.5000 0.5000; neighbours 10 O at 2.62–2.74 Å
Sr ×4 at 0.5000 0.3222 0.5000; neighbours 9 O at 2.42–2.77 Å
Sr ×4 at 0.0000 0.3195 0.0000; neighbours 9 O at 2.57–2.76 Å
Co ×4 at 0.5000 0.1049 0.5000; neighbours 5 O at 1.85–1.87 Å
Co ×4 at 0.0000 0.0937 0.0000; neighbours 6 O at 1.85–2.05 Å
O ×16 at 0.7351 0.0893 0.7361; neighbours 2 Co at 1.85–2.05 Å, 4 Sr at 2.61–2.64 Å
O ×4 at 0.5000 0.1997 0.5000; neighbours 1 Co at 1.87 Å, 5 Sr at 2.42–2.77 Å
O ×4 at 0.0000 0.1891 0.0000; neighbours 1 Co at 1.88 Å, 5 Sr at 2.57–2.75 Å
O ×2 at 0.0000 0.0000 0.0000; neighbours 2 Co at 1.85 Å, 4 Sr at 2.74 Å
Volume 295.6 Å³ per formula unit, formation energy −1173 kcal/mol

### Zn2P
Space group P1 (No. 1), 6 atoms in the conventional cell
Cell: a = 4.021 Å, b = 4.588 Å, c = 6.185 Å, α = 72.43 °, β = 78.08 °, γ = 81.77 °
Zn ×1 at 0.7906 0.9299 0.3885; neighbours 3 P at 2.45–2.48 Å, 4 Zn at 2.57–2.94 Å
Zn ×1 at 0.0899 0.5577 0.7074; neighbours 2 P at 2.43 Å, 4 Zn at 2.53–2.93 Å
Zn ×1 at 0.7222 0.0175 0.7937; neighbours 3 P at 2.40–2.63 Å, 3 Zn at 2.53–2.92 Å
Zn ×1 at 0.1705 0.4778 0.1823; neighbours 4 P at 2.38–2.63 Å, 3 Zn at 2.85–2.94 Å
P ×1 at 0.1547 0.0754 0.0036; neighbours 6 Zn at 2.40–2.63 Å
P ×1 at 0.5721 0.4418 0.4245; neighbours 6 Zn at 2.38–2.63 Å
Volume 53.0 Å³ per formula unit, formation energy −5 kcal/mol

### Pr12Re5C15
Space group P-62m (No. 189), 32 atoms in the conventional cell
Cell: a = 10.950 Å, c = 5.300 Å
Pr ×6 at 0.7283 0.1870 0.0000; neighbours 6 C at 2.46–2.93 Å, 3 Re at 3.19–3.34 Å, 9 Pr at 3.51–3.96 Å
Pr ×3 at 0.5792 0.5792 0.5000; neighbours 8 C at 2.67–2.86 Å, 4 Re at 3.28–3.97 Å, 11 Pr at 3.85–4.11 Å
Pr ×3 at 0.2039 0.2039 0.5000; neighbours 4 C at 2.62–2.65 Å, 4 Re at 3.32 Å, 9 Pr at 3.65–4.11 Å
Re ×3 at 0.8494 0.8494 0.0000; neighbours 3 C at 1.94–2.05 Å, 2 Re at 2.86 Å, 8 Pr at 3.19–3.97 Å
Re ×2 at 0.6667 0.3333 0.5000; neighbours 3 C at 1.90 Å, 9 Pr at 3.28–3.34 Å
C ×6 at 0.7170 0.1901 0.5000; neighbours 1 Re at 1.90 Å, 5 Pr at 2.62–2.86 Å
C ×3 at 0.6721 0.6721 0.0000; neighbours 1 C at 1.35 Å, 1 Re at 1.94 Å, 4 Pr at 2.58–2.84 Å
C ×3 at 0.5490 0.5490 0.0000; neighbours 1 C at 1.35 Å, 6 Pr at 2.67–2.93 Å
C ×3 at 0.2098 0.2098 0.0000; neighbours 2 Re at 2.05 Å, 4 Pr at 2.46–2.65 Å
Volume 550.4 Å³ per formula unit, formation energy −268 kcal/mol

### ZrTaNO
Space group P3m1 (No. 156), 4 atoms in the conventional cell
Cell: a = 3.174 Å, c = 5.696 Å
Zr ×1 at 0.6667 0.3333 0.1353; neighbours 3 O at 2.15 Å, 3 N at 2.22 Å
Ta ×1 at 0.0000 0.0000 0.5713; neighbours 1 O at 2.09 Å, 3 N at 2.21 Å
N ×1 at 0.3333 0.6667 0.3550; neighbours 3 Ta at 2.21 Å, 3 Zr at 2.22 Å
O ×1 at 0.0000 0.0000 0.9385; neighbours 1 Ta at 2.09 Å, 3 Zr at 2.15 Å
Volume 49.7 Å³ per formula unit, formation energy −175 kcal/mol

### Li5Co2Ni5O12
Space group P1 (No. 1), 24 atoms in the conventional cell
Cell: a = 4.897 Å, b = 4.927 Å, c = 9.517 Å, α = 85.26 °, β = 79.57 °, γ = 60.55 °
Li ×1 at 0.1636 0.1589 0.7538; neighbours 6 O at 1.99–2.17 Å
Li ×1 at 0.6693 0.1703 0.2454; neighbours 6 O at 1.98–2.17 Å
Li ×1 at 0.0841 0.8319 0.0006; neighbours 6 O at 2.02–2.07 Å
Li ×1 at 0.3336 0.8353 0.2474; neighbours 6 O at 1.97–2.17 Å
Li ×1 at 0.8359 0.8359 0.7543; neighbours 6 O at 1.98–2.20 Å
Co ×1 at 0.2485 0.5065 0.5000; neighbours 6 O at 1.91–1.94 Å
Co ×1 at 0.7520 0.4966 0.0002; neighbours 6 O at 1.91–1.93 Å
Ni ×1 at 0.9970 0.5125 0.2464; neighbours 6 O at 2.01–2.09 Å
Ni ×1 at 0.4910 0.5074 0.7546; neighbours 6 O at 2.01–2.11 Å
Ni ×1 at 0.4204 0.1585 0.0002; neighbours 6 O at 1.88–1.93 Å
Ni ×1 at 0.9149 0.1727 0.4988; neighbours 6 O at 1.89–2.08 Å
Ni ×1 at 0.5781 0.8389 0.5000; neighbours 6 O at 2.01–2.07 Å
O ×1 at 0.0479 0.1885 0.1141; neighbours 2 Ni at 1.89–2.01 Å, 1 Co at 1.93 Å, 3 Li at 2.06–2.12 Å
O ×1 at 0.2619 0.1951 0.3863; neighbours 3 Ni at 1.89–2.07 Å, 1 Co at 1.92 Å, 2 Li at 2.15 Å
O ×1 at 0.1368 0.4630 0.8878; neighbours 2 Ni at 1.88–2.05 Å, 1 Co at 1.93 Å, 3 Li at 1.99–2.19 Å
O ×1 at 0.7636 0.1858 0.8861; neighbours 2 Ni at 1.89–2.01 Å, 1 Co at 1.92 Å, 3 Li at 2.07 Å
O ×1 at 0.5446 0.1935 0.6105; neighbours 3 Ni at 1.89–2.04 Å, 1 Co at 1.92 Å, 2 Li at 2.17–2.20 Å
O ×1 at 0.3954 0.4691 0.1123; neighbours 2 Ni at 1.88–2.05 Å, 1 Co at 1.93 Å, 3 Li at 1.98–2.17 Å
O ×1 at 0.6119 0.5037 0.3785; neighbours 1 Co at 1.93 Å, 3 Ni at 2.02–2.09 Å, 2 Li at 2.04 Å
O ×1 at 0.4816 0.8222 0.8861; neighbours 1 Co at 1.91 Å, 2 Ni at 1.92–2.05 Å, 3 Li at 1.98–2.14 Å
O ×1 at 0.8875 0.4861 0.6144; neighbours 3 Ni at 1.91–2.11 Å, 1 Co at 1.94 Å, 2 Li at 2.08–2.15 Å
O ×1 at 0.2089 0.8161 0.6223; neighbours 1 Co at 1.91 Å, 2 Li at 1.98–2.09 Å, 3 Ni at 2.01–2.08 Å
O ×1 at 0.6967 0.8271 0.1139; neighbours 1 Co at 1.91 Å, 2 Ni at 1.93–2.06 Å, 3 Li at 1.97–2.12 Å
O ×1 at 0.9726 0.8299 0.3858; neighbours 1 Co at 1.92 Å, 3 Ni at 1.95–2.08 Å, 2 Li at 2.01–2.17 Å
Volume 196.7 Å³ per formula unit, formation energy −857 kcal/mol

### Li4Co3CuO8
Space group R-3m (No. 166), 48 atoms in the conventional cell
Cell: a = 5.642 Å, c = 13.984 Å
Li ×9 at 0.1667 0.8333 0.8333; neighbours 6 O at 2.09 Å
Li ×3 at 0.6667 0.3333 0.8333; neighbours 6 O at 2.04 Å
Co ×9 at 0.0000 0.5000 0.0000; neighbours 6 O at 1.91 Å
Cu ×3 at 0.0000 0.0000 0.0000; neighbours 6 O at 1.97 Å
O ×18 at 0.5046 0.4954 0.7410; neighbours 2 Co at 1.91 Å, 1 Cu at 1.97 Å, 3 Li at 2.04–2.10 Å
O ×6 at 0.0000 0.0000 0.7394; neighbours 3 Co at 1.92 Å, 3 Li at 2.09 Å
Volume 128.5 Å³ per formula unit, formation energy −598 kcal/mol

### Mg4Si7
Space group P1 (No. 1), 22 atoms in the conventional cell
Cell: a = 4.021 Å, b = 8.184 Å, c = 12.604 Å, α = 83.20 °, β = 84.47 °, γ = 87.64 °
Mg ×1 at 0.1627 0.1283 0.0833; neighbours 10 Si at 2.69–3.10 Å, 1 Mg at 3.35 Å
Mg ×1 at 0.4865 0.3912 0.5398; neighbours 4 Si at 2.58–2.73 Å, 7 Mg at 3.05–3.45 Å
Mg ×1 at 0.9347 0.1693 0.6877; neighbours 5 Si at 2.68–3.08 Å, 5 Mg at 3.05–3.31 Å
Mg ×1 at 0.0241 0.6435 0.3862; neighbours 5 Si at 2.76–2.93 Å, 4 Mg at 2.90–3.36 Å
Mg ×1 at 0.1047 0.4966 0.1754; neighbours 8 Si at 2.72–3.04 Å, 3 Mg at 3.03–3.48 Å
Mg ×1 at 0.4282 0.4145 0.7809; neighbours 7 Si at 2.66–3.09 Å, 3 Mg at 3.05–3.27 Å
Mg ×1 at 0.9568 0.8286 0.5697; neighbours 8 Si at 2.65–3.00 Å, 3 Mg at 2.90–3.48 Å
Mg ×1 at 0.0671 0.1777 0.3847; neighbours 6 Si at 2.87–3.09 Å, 4 Mg at 3.38–3.48 Å
Si ×1 at 0.6374 0.3762 0.0124; neighbours 4 Si at 2.41–2.60 Å, 4 Mg at 2.85–3.09 Å
Si ×1 at 0.3991 0.7516 0.0155; neighbours 3 Si at 2.38 Å, 1 Mg at 2.93 Å
Si ×1 at 0.1128 0.5417 0.9489; neighbours 4 Si at 2.38–2.60 Å, 2 Mg at 2.66–2.83 Å
Si ×1 at 0.7416 0.1528 0.9026; neighbours 3 Si at 2.41–2.46 Å, 4 Mg at 2.73–3.09 Å
Si ×1 at 0.4785 0.8829 0.4249; neighbours 2 Si at 2.37–2.45 Å, 5 Mg at 2.66–2.93 Å
Si ×1 at 0.4683 0.0558 0.5715; neighbours 2 Si at 2.45–2.48 Å, 6 Mg at 2.65–3.03 Å
Si ×1 at 0.2667 0.9870 0.8942; neighbours 4 Si at 2.36–2.46 Å, 1 Mg at 2.76 Å
Si ×1 at 0.1830 0.8217 0.1875; neighbours 3 Si at 2.38–2.44 Å, 3 Mg at 2.69–2.78 Å
Si ×1 at 0.5727 0.4296 0.3314; neighbours 1 Si at 2.32 Å, 7 Mg at 2.60–2.93 Å
Si ×1 at 0.8762 0.6855 0.7820; neighbours 4 Si at 2.44–2.53 Å, 3 Mg at 2.79–3.07 Å
Si ×1 at 0.9516 0.5057 0.6395; neighbours 1 Si at 2.44 Å, 6 Mg at 2.58–2.76 Å
Si ×1 at 0.6273 0.2494 0.2013; neighbours 3 Si at 2.32–2.48 Å, 6 Mg at 2.72–3.09 Å
Si ×1 at 0.6494 0.9559 0.2409; neighbours 4 Si at 2.37–2.44 Å, 2 Mg at 3.00–3.10 Å
Si ×1 at 0.3780 0.8581 0.7361; neighbours 4 Si at 2.36–2.49 Å, 3 Mg at 2.86–3.08 Å
Volume 204.9 Å³ per formula unit, formation energy 38 kcal/mol